Crystal structures (calculated, from a machine-learned potential, ±0.03 eV per atom)

### Ba2SnWO6
Space group Pn-3 (No. 201), 40 atoms in the conventional cell, origin choice 2
Cell: a = 8.541 Å
Ba ×2 at 0.2500 0.2500 0.2500; neighbours 12 O at 3.02 Å
Ba ×6 at 0.7500 0.7500 0.2500; neighbours 12 O at 2.71–3.35 Å
Sn ×4 at 0.5000 0.5000 0.5000; neighbours 6 O at 2.39 Å
W ×4 at 0.0000 0.0000 0.0000; neighbours 6 O at 1.92 Å
O ×24 at 0.9756 0.0281 0.2222; neighbours 1 W at 1.92 Å, 1 Sn at 2.39 Å, 4 Ba at 2.71–3.35 Å
Volume 155.8 Å³ per formula unit, formation energy -25.12 eV per formula unit

### Rb2HgF4
Space group I4/mmm (No. 139), 14 atoms in the conventional cell
Cell: a = 4.535 Å, c = 13.654 Å
Rb ×4 at 0.5000 0.5000 0.8588; neighbours 9 F at 2.68–3.22 Å
Hg ×2 at 0.5000 0.5000 0.5000; neighbours 6 F at 2.22–2.27 Å
F ×4 at 0.5000 0.5000 0.6627; neighbours 1 Hg at 2.22 Å, 5 Rb at 2.68–3.22 Å
F ×4 at 0.0000 0.5000 0.5000; neighbours 2 Hg at 2.27 Å, 4 Rb at 2.98 Å
Volume 140.4 Å³ per formula unit, formation energy -16.44 eV per formula unit

### Na4FeO5
Space group P1 (No. 1), 40 atoms in the conventional cell
Cell: a = 5.522 Å, b = 5.653 Å, c = 15.887 Å, α = 85.43 °, β = 86.07 °, γ = 78.53 °
Na ×1 at 0.3031 0.4853 0.6974; neighbours 6 O at 2.23–2.82 Å
Na ×1 at 0.0429 0.2521 0.4500; neighbours 6 O at 2.23–2.85 Å
Na ×1 at 0.5550 0.7564 0.9494; neighbours 6 O at 2.33–2.56 Å
Na ×1 at 0.8069 0.0299 0.1977; neighbours 6 O at 2.22–2.83 Å
Na ×1 at 0.4183 0.9837 0.5956; neighbours 6 O at 2.26–2.92 Å
Na ×1 at 0.1802 0.7630 0.3434; neighbours 5 O at 2.29–2.36 Å
Na ×1 at 0.6750 0.2313 0.8499; neighbours 6 O at 2.33–2.83 Å
Na ×1 at 0.9057 0.5154 0.0965; neighbours 6 O at 2.26–2.94 Å
Na ×1 at 0.0862 0.4933 0.8972; neighbours 6 O at 2.24–2.79 Å
Na ×1 at 0.8646 0.2445 0.6424; neighbours 6 O at 2.24–2.52 Å
Na ×1 at 0.3634 0.7968 0.1449; neighbours 6 O at 2.22–2.54 Å
Na ×1 at 0.6231 0.0062 0.3960; neighbours 6 O at 2.27–2.59 Å
Na ×1 at 0.2021 0.9853 0.7967; neighbours 6 O at 2.28–2.63 Å
Na ×1 at 0.9365 0.7418 0.5504; neighbours 6 O at 2.30–2.60 Å
Na ×1 at 0.4278 0.2689 0.0530; neighbours 6 O at 2.25–2.60 Å
Na ×1 at 0.6952 0.5147 0.3000; neighbours 6 O at 2.34–2.67 Å
Fe ×1 at 0.7361 0.6943 0.7366; neighbours 5 O at 1.74–1.88 Å
Fe ×1 at 0.4812 0.4574 0.4968; neighbours 5 O at 1.78–2.35 Å
Fe ×1 at 0.9709 0.0313 0.0122; neighbours 6 O at 1.76–1.99 Å
Fe ×1 at 0.2621 0.2624 0.2730; neighbours 5 O at 1.78–1.86 Å
O ×1 at 0.6371 0.6203 0.6421; neighbours 1 Fe at 1.74 Å, 4 Na at 2.23–2.30 Å
O ×1 at 0.3593 0.3621 0.3670; neighbours 2 Fe at 1.79–2.35 Å, 4 Na at 2.27–2.35 Å
O ×1 at 0.9513 0.8938 0.9096; neighbours 1 Fe at 1.88 Å, 4 Na at 2.26–2.49 Å
O ×1 at 0.0918 0.1211 0.1016; neighbours 1 Fe at 1.76 Å, 4 Na at 2.22–2.26 Å
O ×1 at 0.4976 0.6289 0.8086; neighbours 1 Fe at 1.76 Å, 5 Na at 2.33–2.79 Å
O ×1 at 0.2280 0.3766 0.5603; neighbours 1 Fe at 1.78 Å, 5 Na at 2.30–2.52 Å
O ×1 at 0.7191 0.9121 0.0669; neighbours 1 Fe at 1.80 Å, 5 Na at 2.30–2.43 Å
O ×1 at 0.9903 0.1572 0.3137; neighbours 1 Fe at 1.78 Å, 5 Na at 2.29–2.59 Å
O ×1 at 0.5992 0.0231 0.7305; neighbours 1 Fe at 1.86 Å, 5 Na at 2.41–2.82 Å
O ×1 at 0.3256 0.7762 0.4787; neighbours 1 Fe at 1.84 Å, 5 Na at 2.36–2.85 Å
O ×1 at 0.7841 0.3211 0.9824; neighbours 1 Fe at 1.80 Å, 5 Na at 2.26–2.56 Å
O ×1 at 0.0803 0.5554 0.2312; neighbours 1 Fe at 1.86 Å, 5 Na at 2.36–2.83 Å
O ×1 at 0.9506 0.4263 0.7648; neighbours 1 Fe at 1.77 Å, 5 Na at 2.23–2.63 Å
O ×1 at 0.6923 0.1788 0.5160; neighbours 1 Fe at 1.78 Å, 5 Na at 2.23–2.60 Å
O ×1 at 0.1802 0.7016 0.0166; neighbours 1 Fe at 1.99 Å, 5 Na at 2.27–2.60 Å
O ×1 at 0.4529 0.9691 0.2700; neighbours 1 Fe at 1.78 Å, 5 Na at 2.27–2.67 Å
O ×1 at 0.9888 0.8529 0.6912; neighbours 1 Fe at 1.88 Å, 5 Na at 2.27–2.92 Å
O ×1 at 0.7196 0.6101 0.4419; neighbours 1 Fe at 1.85 Å, 4 Na at 2.27–2.42 Å
O ×1 at 0.2454 0.1045 0.9335; neighbours 1 Fe at 1.99 Å, 5 Na at 2.24–2.83 Å
O ×1 at 0.4704 0.3949 0.1944; neighbours 1 Fe at 1.86 Å, 5 Na at 2.32–2.94 Å
Volume 121.0 Å³ per formula unit, formation energy -14.14 eV per formula unit